Relaxed crystal structure (computed, machine-learned potential, ±0.05 eV/atom)

Sm2RhGe6
Space group Amm2 (No. 38), 18 atoms in the conventional cell
Cell: a = 4.101 Å, b = 3.996 Å, c = 21.969 Å
Sm ×2 at 0.5000 0.5000 0.7212; neighbours 10 Ge at 3.01–3.22 Å, 6 Sm at 4.00–4.13 Å
Sm ×2 at 0.5000 0.0000 0.8854; neighbours 10 Ge at 3.08–3.37 Å, 4 Rh at 3.14 Å, 6 Sm at 4.00–4.13 Å
Ge ×2 at 0.5000 0.0000 0.5041; neighbours 2 Rh at 2.44 Å, 5 Ge at 2.47–2.86 Å, 2 Sm at 3.29 Å
Ge ×2 at 0.5000 0.0000 0.6166; neighbours 5 Ge at 2.47–2.86 Å, 2 Sm at 3.04 Å
Ge ×2 at 0.0000 0.5000 0.5061; neighbours 2 Rh at 2.42 Å, 5 Ge at 2.47–2.86 Å, 2 Sm at 3.35 Å
Ge ×2 at 0.0000 0.5000 0.6186; neighbours 5 Ge at 2.47–2.86 Å, 2 Sm at 3.05 Å
Ge ×2 at 0.0000 0.5000 0.8339; neighbours 1 Rh at 2.41 Å, 2 Ge at 2.52 Å, 6 Sm at 3.08–3.22 Å
Ge ×2 at 0.0000 0.0000 0.7639; neighbours 2 Ge at 2.52 Å, 6 Sm at 3.01–3.37 Å
Rh ×2 at 0.0000 0.5000 0.9436; neighbours 5 Ge at 2.41–2.44 Å, 4 Sm at 3.14 Å
Volume 180.0 Å³ per formula unit, formation energy -0.598 eV/atom